# Mixtures of solids and their lowest-energy products at 0 K (calculated)

2 UTe3 + 3 Mn -> 3 MnTe + U2Te3   -2.42 ± 0.4 eV
ReSe2 + CdSe: no products of lower energy found
ScBr3 + HgBr2: no products of lower energy found
FeCl3 + HfCl4: no products of lower energy found
4 XeF6 + 2 PdF2 -> PdF4 + 2 XeF4 + PdXe2F16   -3.06 ± 0.2 eV
TlF3 + NiF2: no products of lower energy found
Er2Se3 + Yb2Se3: no products of lower energy found
Yb2Se3 + Gd2Se3: no products of lower energy found
NiTe + BaTe: no products of lower energy found
Ho2O3 + MnO: no products of lower energy found

# UTe polymorphs (±7 meV/atom)

A) Pm-3m, 52.7 Å³ per formula unit, relative energy 0 meV/atom; a = 3.748 Å
   U (0.000, 0.000, 0.000): 8 Te at 3.25 Å, 6 U at 3.75 Å
   Te (0.500, 0.500, 0.500): 8 U at 3.25 Å

B) Fm-3m, 58.9 Å³ per formula unit, relative energy 6 meV/atom; a = 6.177 Å
   U (0.000, 0.500, 0.000): 6 Te at 3.09 Å, 12 U at 4.37 Å
   Te (0.000, 0.500, 0.500): 6 U at 3.09 Å

# Isostructural TUTe6, T = Pr, Sm, Tb, Dy, Ho and Er, Amm2 (No. 38) (±0.04 eV/atom)

PrUTe6: a 4.351 Å; b 4.350 Å; c 25.295 Å; T–Te distance 3.23 Å; formation energy from the elements -1.018 eV/atom. SmUTe6: a 4.339 Å; b 4.338 Å; c 25.174 Å; T–Te distance 3.21 Å; formation energy from the elements -0.996 eV/atom. TbUTe6: a 4.330 Å; b 4.327 Å; c 25.061 Å; T–Te distance 3.20 Å; formation energy from the elements -0.976 eV/atom. DyUTe6: a 4.327 Å; b 4.325 Å; c 25.038 Å; T–Te distance 3.19 Å; formation energy from the elements -0.974 eV/atom. HoUTe6: a 4.325 Å; b 4.322 Å; c 25.002 Å; T–Te distance 3.18 Å; formation energy from the elements -0.967 eV/atom. ErUTe6: a 4.321 Å; b 4.319 Å; c 24.975 Å; T–Te distance 3.16 Å; formation energy from the elements -0.960 eV/atom.

# Relaxed crystal structure (±0.04 eV per atom)

Sr3UTe4O14
Space group C2/c (No. 15), 88 atoms in the conventional cell
Cell: a = 20.489 Å, b = 5.646 Å, c = 13.086 Å, β = 94.39 °
Sr ×8 at 0.9395 0.2313 0.9420; neighbours 7 O at 2.45–2.68 Å
Sr ×4 at 0.5000 0.2209 0.7500; neighbours 8 O at 2.56–2.74 Å
U ×4 at 0.7500 0.7500 0.5000; neighbours 6 O at 1.82–2.26 Å
Te ×8 at 0.6745 0.2112 0.6641; neighbours 3 O at 1.83–1.89 Å
Te ×8 at 0.8984 0.7231 0.1275; neighbours 3 O at 1.86 Å
O ×8 at 0.9079 0.8314 0.8649; neighbours 1 Te at 1.83 Å, 2 Sr at 2.54–2.58 Å
O ×8 at 0.9099 0.6328 0.2646; neighbours 1 Te at 1.86 Å, 2 Sr at 2.48–2.74 Å
O ×8 at 0.6705 0.0242 0.0608; neighbours 1 Te at 1.89 Å, 1 U at 2.26 Å, 1 Sr at 2.64 Å
O ×8 at 0.5408 0.0059 0.4140; neighbours 1 Te at 1.86 Å, 3 Sr at 2.45–2.60 Å
O ×8 at 0.5448 0.4793 0.3842; neighbours 1 Te at 1.87 Å, 3 Sr at 2.56–2.68 Å
O ×8 at 0.7811 0.9484 0.9038; neighbours 1 Te at 1.88 Å, 1 U at 2.24 Å
O ×8 at 0.6903 0.6571 0.3975; neighbours 1 U at 1.82 Å
Volume 377.3 Å³ per formula unit, formation energy -50.27 eV per formula unit

# Mixtures of solids and their lowest-energy products at 0 K

UTe3 + GeTe: no products of lower energy found

RuO2 + Nb2O5: no products of lower energy found

NbCl5 + 5 K → Nb + 5 KCl
Formation energies (eV): NbCl5 -8.393; K 0.000; Nb 0.000; KCl -4.528.
ΔE = 1×(0.000) + 5×(-4.528) − 1×(-8.393) − 5×(0.000) ≈ -14.25 ± 0.2 eV

MgF2 + IrF3: no products of lower energy found

# Relaxed crystal structures (±0.05 eV/atom)

### Na2UTe2O10
Space group C2/m (No. 12), 30 atoms in the conventional cell
Cell: a = 12.514 Å, b = 3.868 Å, c = 8.523 Å, β = 91.95 °
Na ×4 at 0.2177 0.0000 0.2847; neighbours 7 O at 2.31–2.79 Å
U ×2 at 0.0000 0.5000 0.5000; neighbours 8 O at 1.81–2.71 Å
Te ×4 at 0.0655 0.0000 0.8520; neighbours 6 O at 1.80–1.98 Å
O ×4 at 0.8559 0.5000 0.5155; neighbours 1 U at 1.81 Å, 3 Na at 2.57–2.76 Å
O ×4 at 0.0838 0.0000 0.0773; neighbours 2 Te at 1.93–1.98 Å, 1 Na at 2.39 Å
O ×4 at 0.9524 0.5000 0.1876; neighbours 2 Te at 1.97 Å, 1 U at 2.71 Å
O ×4 at 0.2048 0.0000 0.8064; neighbours 1 Te at 1.80 Å, 2 Na at 2.31 Å
O ×4 at 0.9987 0.0000 0.6468; neighbours 1 Te at 1.91 Å, 2 U at 2.30 Å, 1 Na at 2.79 Å
Volume 206.2 Å³ per formula unit, formation energy -1.926 eV/atom

---

### C3F5
Space group P2_1/c (No. 14), 64 atoms in the conventional cell
Cell: a = 9.640 Å, b = 7.292 Å, c = 11.789 Å, β = 114.07 °
C ×4 at 0.7551 0.1844 0.2239; neighbours 2 F at 1.33 Å, 2 C at 1.54 Å
C ×4 at 0.7258 0.0166 0.2899; neighbours 2 F at 1.33 Å, 2 C at 1.54 Å
C ×4 at 0.6488 0.8598 0.1977; neighbours 2 F at 1.34 Å, 2 C at 1.50–1.54 Å
C ×4 at 0.7185 0.8331 0.1062; neighbours 1 F at 1.32 Å, 2 C at 1.33–1.50 Å
C ×4 at 0.8538 0.1344 0.1528; neighbours 2 F at 1.34 Å, 2 C at 1.50–1.55 Å
C ×4 at 0.8078 0.9554 0.0854; neighbours 1 F at 1.32 Å, 2 C at 1.33–1.50 Å
F ×4 at 0.6843 0.6758 0.0458; neighbours 1 C at 1.32 Å
F ×4 at 0.4992 0.8979 0.1374; neighbours 1 C at 1.35 Å
F ×4 at 0.6615 0.7050 0.2624; neighbours 1 C at 1.34 Å
F ×4 at 0.6382 0.0642 0.3479; neighbours 1 C at 1.33 Å
F ×4 at 0.8599 0.9563 0.3741; neighbours 1 C at 1.34 Å
F ×4 at 0.8668 0.9239 0.0042; neighbours 1 C at 1.32 Å
F ×4 at 0.0009 0.1263 0.2345; neighbours 1 C at 1.35 Å
F ×4 at 0.8423 0.2695 0.0724; neighbours 1 C at 1.34 Å
F ×4 at 0.6211 0.2487 0.1422; neighbours 1 C at 1.34 Å
F ×4 at 0.8242 0.3152 0.3070; neighbours 1 C at 1.33 Å
Volume 94.6 Å³ per formula unit, formation energy -1.304 eV/atom

---

### Ca2Ga2BiB4O14
Space group P1 (No. 1), 46 atoms in the conventional cell
Cell: a = 6.865 Å, b = 8.859 Å, c = 9.553 Å, α = 95.31 °, β = 97.04 °, γ = 98.04 °
Ca ×1 at 0.3591 0.1547 0.1663; neighbours 7 O at 2.29–2.74 Å
Ca ×1 at 0.7097 0.9036 0.8409; neighbours 7 O at 2.27–2.72 Å
Ca ×1 at 0.8170 0.0254 0.2379; neighbours 7 O at 2.32–3.04 Å
Ca ×1 at 0.2350 0.8050 0.9600; neighbours 8 O at 2.21–3.09 Å
Ga ×1 at 0.2024 0.8837 0.3771; neighbours 3 O at 1.82–1.95 Å
Ga ×1 at 0.7423 0.5626 0.9597; neighbours 3 O at 1.88–2.03 Å, 1 Ga at 2.44 Å
Ga ×1 at 0.4884 0.2782 0.7525; neighbours 5 O at 1.81–2.12 Å
Ga ×1 at 0.5794 0.6472 0.1599; neighbours 4 O at 1.87–2.20 Å, 1 Ga at 2.44 Å
Bi ×1 at 0.8822 0.5465 0.6672; neighbours 8 O at 2.14–2.88 Å
Bi ×1 at 0.1718 0.2960 0.4953; neighbours 6 O at 2.03–2.70 Å
B ×1 at 0.8447 0.2399 0.8510; neighbours 3 O at 1.35–1.38 Å
B ×1 at 0.1857 0.1971 0.8393; neighbours 3 O at 1.33–1.41 Å
B ×1 at 0.3727 0.5897 0.7602; neighbours 3 O at 1.33–1.44 Å
B ×1 at 0.6714 0.2473 0.4753; neighbours 3 O at 1.35–1.41 Å
B ×1 at 0.9347 0.7513 0.4150; neighbours 3 O at 1.46–1.53 Å
B ×1 at 0.9808 0.5177 0.2715; neighbours 3 O at 1.32–1.42 Å
B ×1 at 0.5970 0.7846 0.4517; neighbours 4 O at 1.38–1.56 Å
B ×1 at 0.1798 0.5131 0.1094; neighbours 3 O at 1.31–1.43 Å
O ×1 at 0.9310 0.7887 0.5717; neighbours 1 O at 1.49 Å, 1 B at 1.51 Å, 1 Bi at 2.40 Å
O ×1 at 0.7524 0.7936 0.3453; neighbours 2 B at 1.46–1.56 Å, 1 Ga at 2.20 Å, 1 Ca at 2.39 Å
O ×1 at 0.8650 0.2805 0.5502; neighbours 1 B at 1.41 Å, 2 Bi at 2.22–2.49 Å
O ×1 at 0.1861 0.5129 0.7035; neighbours 1 B at 1.38 Å, 2 Bi at 2.14–2.62 Å
O ×1 at 0.9010 0.6978 0.8647; neighbours 1 Ga at 1.88 Å, 1 Bi at 2.19 Å, 2 Ca at 2.39 Å
O ×1 at 0.5224 0.4946 0.7941; neighbours 1 B at 1.44 Å, 2 Ga at 1.90–2.03 Å, 1 Bi at 2.88 Å
O ×1 at 0.5237 0.2801 0.5577; neighbours 1 B at 1.40 Å, 1 Ga at 1.91 Å, 1 Bi at 2.44 Å
O ×1 at 0.3158 0.5713 0.0360; neighbours 1 B at 1.31 Å, 1 Ga at 2.03 Å, 1 Ca at 2.37 Å
O ×1 at 0.9960 0.1535 0.8695; neighbours 2 B at 1.38 Å, 1 Ca at 2.72 Å
O ×1 at 0.1401 0.3577 0.1412; neighbours 1 B at 1.43 Å, 1 O at 1.47 Å, 1 Ca at 2.51 Å
O ×1 at 0.3493 0.2342 0.9334; neighbours 1 B at 1.33 Å, 1 Ga at 2.12 Å, 1 Ca at 2.39 Å
O ×1 at 0.7291 0.8198 0.5940; neighbours 1 O at 1.49 Å, 1 B at 1.52 Å, 1 Ca at 2.43 Å, 1 Bi at 2.88 Å
O ×1 at 0.6657 0.1546 0.8063; neighbours 1 B at 1.35 Å, 1 Ga at 1.81 Å, 1 Ca at 2.33 Å
O ×1 at 0.8693 0.3970 0.8786; neighbours 1 B at 1.37 Å, 1 Ga at 1.96 Å, 1 Bi at 2.52 Å
O ×1 at 0.2203 0.1921 0.6968; neighbours 1 B at 1.41 Å, 1 Ga at 1.88 Å, 1 Bi at 2.22 Å
O ×1 at 0.0795 0.9743 0.0927; neighbours 1 O at 1.51 Å, 3 Ca at 2.31–2.47 Å
O ×1 at 0.2339 0.9037 0.1811; neighbours 1 O at 1.51 Å, 1 Ga at 1.93 Å, 2 Ca at 2.21–2.29 Å
O ×1 at 0.6336 0.1981 0.3357; neighbours 1 B at 1.35 Å, 2 Ca at 2.29–2.32 Å
O ×1 at 0.5556 0.9879 0.0387; neighbours 1 O at 1.52 Å, 4 Ca at 2.39–2.53 Å
O ×1 at 0.6274 0.8374 0.0659; neighbours 1 O at 1.52 Å, 1 Ga at 1.99 Å, 3 Ca at 2.35–2.72 Å
O ×1 at 0.4185 0.7409 0.7874; neighbours 1 B at 1.33 Å, 2 Ca at 2.27 Å
O ×1 at 0.4667 0.8881 0.4318; neighbours 1 B at 1.38 Å, 1 Ga at 1.82 Å
O ×1 at 0.9241 0.5774 0.3891; neighbours 2 B at 1.32–1.53 Å, 1 Bi at 2.74 Å
O ×1 at 0.5219 0.6200 0.4471; neighbours 1 O at 1.46 Å, 1 B at 1.47 Å
O ×1 at 0.4411 0.5660 0.2996; neighbours 1 O at 1.46 Å, 1 Ga at 1.87 Å
O ×1 at 0.9967 0.3594 0.2431; neighbours 1 B at 1.42 Å, 1 O at 1.47 Å, 1 Bi at 2.70 Å, 1 Ca at 3.04 Å
O ×1 at 0.0483 0.5978 0.1673; neighbours 2 B at 1.36–1.39 Å, 1 Ca at 3.09 Å
O ×1 at 0.1319 0.0891 0.3755; neighbours 1 Ga at 1.95 Å, 1 Bi at 2.03 Å, 2 Ca at 2.35–2.74 Å
Volume 283.6 Å³ per formula unit, formation energy -2.068 eV/atom

---

### MgSi2
Space group C2/m (No. 12), 24 atoms in the conventional cell
Cell: a = 9.673 Å, b = 5.900 Å, c = 7.369 Å, β = 100.12 °
Mg ×4 at 0.3832 0.0000 0.7576; neighbours 10 Si at 2.83–3.07 Å, 2 Mg at 2.99 Å
Mg ×4 at 0.0874 0.0000 0.1826; neighbours 8 Si at 2.87–3.01 Å, 3 Mg at 2.92–2.99 Å
Si ×8 at 0.3481 0.2054 0.1257; neighbours 3 Si at 2.42–2.47 Å, 6 Mg at 2.86–3.07 Å
Si ×8 at 0.6361 0.7040 0.5479; neighbours 4 Si at 2.41–2.60 Å, 3 Mg at 2.83–2.91 Å
Volume 51.8 Å³ per formula unit, formation energy 0.145 eV/atom

---

### CaCu2MnV4O12
Space group C2/m (No. 12), 40 atoms in the conventional cell
Cell: a = 10.251 Å, b = 7.337 Å, c = 7.247 Å, β = 134.66 °
Ca ×2 at 0.0000 0.0000 0.5000; neighbours 12 O at 2.56–2.59 Å
Mn ×2 at 0.5000 0.0000 0.0000; neighbours 4 O at 1.93 Å
V ×4 at 0.7500 0.7500 0.0000; neighbours 6 O at 1.90–1.95 Å
V ×4 at 0.7500 0.7500 0.5000; neighbours 6 O at 1.89–1.96 Å
Cu ×2 at 0.5000 0.0000 0.5000; neighbours 4 O at 1.97 Å
Cu ×2 at 0.0000 0.0000 0.0000; neighbours 4 O at 1.95 Å
O ×4 at 0.6954 0.0000 0.0152; neighbours 1 Mn at 1.93 Å, 2 V at 1.94 Å, 1 Ca at 2.58 Å
O ×4 at 0.3043 0.0000 0.6266; neighbours 1 Mn at 1.93 Å, 2 V at 1.95 Å, 1 Ca at 2.56 Å
O ×8 at 0.6803 0.8006 0.6763; neighbours 2 V at 1.89–1.95 Å, 1 Cu at 1.97 Å, 1 Ca at 2.57 Å
O ×8 at 0.0039 0.8160 0.8089; neighbours 2 V at 1.90–1.96 Å, 1 Cu at 1.95 Å, 1 Ca at 2.59 Å
Volume 193.9 Å³ per formula unit, formation energy -2.260 eV/atom

---

### Li7Co3Mn2O12
Space group P1 (No. 1), 24 atoms in the conventional cell
Cell: a = 4.954 Å, b = 5.622 Å, c = 7.420 Å, α = 100.95 °, β = 108.78 °, γ = 90.10 °
Li ×1 at 0.5060 0.2704 0.0075; neighbours 6 O at 1.98–2.17 Å
Li ×1 at 0.5112 0.4252 0.6751; neighbours 6 O at 1.97–2.16 Å
Li ×1 at 0.5047 0.7308 0.0029; neighbours 6 O at 2.01–2.18 Å
Li ×1 at 0.5069 0.9120 0.6661; neighbours 6 O at 1.97–2.11 Å
Li ×1 at 0.4881 0.0814 0.3291; neighbours 6 O at 1.96–2.13 Å
Li ×1 at 0.4846 0.5808 0.3200; neighbours 6 O at 1.97–2.18 Å
Li ×1 at 0.9975 0.5021 0.0035; neighbours 6 O at 1.99–2.07 Å
Mn ×1 at 0.0015 0.9975 0.0031; neighbours 6 O at 1.87–1.94 Å
Mn ×1 at 0.0029 0.1729 0.6694; neighbours 6 O at 1.86–1.94 Å
Co ×1 at 0.9980 0.3345 0.3310; neighbours 6 O at 1.89–1.95 Å
Co ×1 at 0.0012 0.6669 0.6679; neighbours 6 O at 1.91–1.93 Å
Co ×1 at 0.9972 0.8297 0.3306; neighbours 6 O at 1.89–1.94 Å
O ×1 at 0.7786 0.0423 0.1701; neighbours 1 Mn at 1.89 Å, 2 Co at 1.93 Å, 3 Li at 2.11 Å
O ×1 at 0.7753 0.1952 0.8299; neighbours 2 Mn at 1.87–1.94 Å, 4 Li at 2.00–2.15 Å
O ×1 at 0.7687 0.5443 0.1843; neighbours 2 Co at 1.89 Å, 4 Li at 1.97–2.01 Å
O ×1 at 0.7736 0.7221 0.8344; neighbours 1 Mn at 1.89 Å, 1 Co at 1.91 Å, 4 Li at 1.97–2.10 Å
O ×1 at 0.7830 0.8792 0.5076; neighbours 2 Co at 1.92 Å, 1 Mn at 1.94 Å, 3 Li at 2.06–2.17 Å
O ×1 at 0.7815 0.3763 0.5103; neighbours 1 Mn at 1.89 Å, 2 Co at 1.92–1.94 Å, 3 Li at 2.07–2.18 Å
O ×1 at 0.2314 0.4510 0.8145; neighbours 1 Mn at 1.86 Å, 1 Co at 1.91 Å, 4 Li at 1.97–2.07 Å
O ×1 at 0.2137 0.6230 0.4902; neighbours 3 Co at 1.90–1.92 Å, 3 Li at 2.10–2.14 Å
O ×1 at 0.2229 0.9593 0.8280; neighbours 2 Mn at 1.93 Å, 1 Co at 1.93 Å, 3 Li at 2.11–2.18 Å
O ×1 at 0.2189 0.1215 0.4943; neighbours 1 Mn at 1.92 Å, 2 Co at 1.94 Å, 3 Li at 2.07–2.16 Å
O ×1 at 0.2258 0.2777 0.1656; neighbours 1 Mn at 1.89 Å, 1 Co at 1.90 Å, 4 Li at 1.97–2.08 Å
O ×1 at 0.2268 0.8041 0.1644; neighbours 1 Mn at 1.87 Å, 1 Co at 1.92 Å, 4 Li at 1.96–2.09 Å
Volume 191.6 Å³ per formula unit, formation energy -1.964 eV/atom

# Mixtures of solids and their lowest-energy products at 0 K

UTe3 + 2 Ag -> Ag2Te + UTe2
Formation energies (kcal/mol): UTe3 -78; Ag 0; Ag2Te -8; UTe2 -74.
ΔE = 1×(-8) + 1×(-74) − 1×(-78) − 2×(0) = -4 ± 5 kcal/mol

ErF3 + Nb: no products of lower energy found

# UTe3 polymorphs (±0.6 kcal/mol)

A) Cmcm, 118.4 Å³ per formula unit, relative energy 0.0 kcal/mol; a = 4.354 Å, b = 24.993 Å, c = 4.353 Å
   U (0.000, 0.166, 0.750): 9 Te at 3.22–3.24 Å, 4 U at 4.35 Å
   Te (0.500, 0.205, 0.250): 5 U at 3.23 Å
   Te (0.000, 0.071, 0.250): 4 Te at 3.08 Å, 2 U at 3.23 Å
   Te (0.000, 0.429, 0.250): 4 Te at 3.08 Å, 2 U at 3.22 Å

B) P2_1/m, 130.1 Å³ per formula unit, relative energy 1.5 kcal/mol; a = 6.091 Å, b = 4.213 Å, c = 10.232 Å, β = 97.7 °
   U (0.284, 0.750, 0.658): 8 Te at 3.10–3.20 Å, 4 U at 4.21–4.89 Å
   Te (0.892, 0.750, 0.156): 1 Te at 2.75 Å, 2 U at 3.12 Å
   Te (0.235, 0.250, 0.435): 4 U at 3.10–3.20 Å
   Te (0.557, 0.250, 0.834): 1 Te at 2.75 Å, 2 U at 3.10 Å